## Crystal structures of TlBiTe2 (calculated, ±0.6 kcal/mol)

A) R-3m, 133.9 Å³ per formula unit, relative energy 0.0 kcal/mol
   Tl: 6 Te at 3.31 Å
   Bi: 6 Te at 3.15 Å
   Te: 3 Bi at 3.15 Å, 3 Tl at 3.31 Å

B) P4/mmm, 129.2 Å³ per formula unit, relative energy 5.7 kcal/mol
   Tl: 6 Te at 3.18 Å
   Bi: 6 Te at 3.18 Å
   Te: 2 Tl at 3.18 Å, 4 Bi at 3.19 Å
   Te: 2 Bi at 3.18 Å, 4 Tl at 3.19 Å

---

## Crystal structures of Tl2Te3 (±7 meV/atom)

A) C2/c, 160.0 Å³ per formula unit, relative energy 0 meV/atom; a = 13.212 Å, b = 6.476 Å, c = 7.828 Å, β = 107.1 °
   Tl (0.893, 0.346, 0.550): 4 Te at 3.37–3.53 Å, 1 Tl at 3.56 Å
   Te (0.684, 0.358, 0.083): 2 Te at 2.83–3.00 Å, 3 Tl at 3.39–3.53 Å
   Te (0.000, 0.135, 0.250): 2 Te at 3.00 Å, 2 Tl at 3.37 Å
B) Cc, 168.0 Å³ per formula unit, relative energy 48 meV/atom; a = 11.815 Å, b = 6.656 Å, c = 10.194 Å, β = 123.1 °
   Tl (0.163, 0.915, 0.304): 5 Te at 3.43–3.53 Å, 1 Tl at 3.54 Å
   Tl (0.235, 0.513, 0.044): 4 Te at 3.27–3.45 Å, 1 Tl at 3.54 Å
   Te (0.969, 0.264, 0.021): 2 Te at 2.82–2.98 Å, 3 Tl at 3.35–3.45 Å
   Te (0.406, 0.941, 0.737): 2 Te at 2.82–3.07 Å, 2 Tl at 3.43 Å
   Te (0.953, 0.154, 0.405): 2 Te at 2.98–3.07 Å, 4 Tl at 3.27–3.53 Å

---

## Relaxed crystal structure (±0.7 kcal/mol per atom)

### Tl2GeTe5
Space group P4/mbm (No. 127), 32 atoms in the conventional cell
Cell: a = 8.176 Å, c = 14.810 Å
Tl ×4 at 0.5000 0.5000 0.6186; neighbours 8 Te at 3.35–3.51 Å, 1 Tl at 3.51 Å
Tl ×4 at 0.5000 0.5000 0.8752; neighbours 4 Te at 3.49 Å
Ge ×4 at 0.0000 0.5000 0.3798; neighbours 4 Te at 2.60–2.64 Å
Te ×4 at 0.1929 0.6929 0.0000; neighbours 2 Te at 2.92 Å, 4 Tl at 3.49 Å
Te ×4 at 0.3310 0.8310 0.5000; neighbours 2 Ge at 2.64 Å, 4 Tl at 3.51 Å
Te ×4 at 0.0000 0.5000 0.1273; neighbours 4 Te at 2.92–3.09 Å
Te ×8 at 0.6840 0.8160 0.7210; neighbours 1 Ge at 2.60 Å, 1 Te at 3.09 Å, 2 Tl at 3.35 Å
Volume 247.5 Å³ per formula unit, formation energy −29 kcal/mol

---

## Relaxed crystal structure (±0.03 eV/atom)

Cu3TlTe2
Space group Pc (No. 7), 48 atoms in the conventional cell
Cell: a = 8.381 Å, b = 8.389 Å, c = 16.693 Å, β = 120.06 °
Tl ×2 at 0.2439 0.7595 0.0023
Tl ×2 at 0.7478 0.2501 0.0012
Tl ×2 at 0.4842 0.7556 0.2508
Tl ×2 at 0.0147 0.2569 0.2502
Cu ×2 at 0.2898 0.6376 0.4223
Cu ×2 at 0.0467 0.1390 0.9237
Cu ×2 at 0.7127 0.3851 0.5652
Cu ×2 at 0.9477 0.8617 0.0853
Cu ×2 at 0.5944 0.8808 0.9636
Cu ×2 at 0.8592 0.3652 0.4628
Cu ×2 at 0.3992 0.1301 0.0398
Cu ×2 at 0.1634 0.6245 0.5386
Cu ×2 at 0.0010 0.7516 0.2489
Cu ×2 at 0.6407 0.8364 0.7098
Cu ×2 at 0.6172 0.5837 0.7881
Cu ×2 at 0.4322 0.1496 0.2866
Te ×2 at 0.7984 0.0821 0.3821
Te ×2 at 0.4589 0.5872 0.8845
Te ×2 at 0.1915 0.9157 0.6184
Te ×2 at 0.5275 0.4273 0.1162
Te ×2 at 0.6972 0.9126 0.1368
Te ×2 at 0.0704 0.4355 0.6389
Te ×2 at 0.2856 0.0681 0.8649
Te ×2 at 0.9357 0.5701 0.3608
Volume 127.0 Å³ per formula unit, formation energy -0.186 eV/atom

---

## Reactions of solids, 0 K

9 Tl2Te + Ce2Te3 → 2 CeTl9Te6
Formation energies (eV): Tl2Te -0.757; Ce2Te3 -8.829; CeTl9Te6 -8.052.
ΔE = 2×(-8.052) − 9×(-0.757) − 1×(-8.829) ≈ -0.46 ± 1 eV

2 Ta2O5 + SrO → SrTa4O11
Formation energies (eV): Ta2O5 -21.48; SrO -6.15; SrTa4O11 -51.41.
ΔE = 1×(-51.41) − 2×(-21.48) − 1×(-6.15) = -2.30 ± 0.3 eV

3 NaBr + HoBr3 → Na3HoBr6
Formation energies (eV): NaBr -3.68; HoBr3 -8.15; Na3HoBr6 -19.52.
ΔE = 1×(-19.52) − 3×(-3.68) − 1×(-8.15) = -0.33 ± 0.07 eV

4 PbO + B2O3 → Pb4B2O7
Formation energies (eV): PbO -2.253; B2O3 -13.420; Pb4B2O7 -22.876.
ΔE = 1×(-22.876) − 4×(-2.253) − 1×(-13.420) ≈ -0.44 ± 0.2 eV

3 MoO3 + Dy2O3 → Dy2Mo3O12
Formation energies (eV): MoO3 -7.804; Dy2O3 -19.395; Dy2Mo3O12 -45.007.
ΔE = 1×(-45.007) − 3×(-7.804) − 1×(-19.395) ≈ -2.20 ± 0.3 eV

AuCl3 + CsCl → CsAuCl4
Formation energies (eV): AuCl3 -1.25; CsCl -4.60; CsAuCl4 -6.65.
ΔE = 1×(-6.65) − 1×(-1.25) − 1×(-4.60) = -0.80 ± 0.04 eV

Cr2S3 + 3 Tb2S3 → 2 Tb3CrS6
Formation energies (eV): Cr2S3 -4.589; Tb2S3 -11.981; Tb3CrS6 -20.406.
ΔE = 2×(-20.406) − 1×(-4.589) − 3×(-11.981) ≈ -0.28 ± 0.5 eV

NaCl + YCl3 → NaYCl4
Formation energies (eV): NaCl -4.28; YCl3 -10.55; NaYCl4 -14.93.
ΔE = 1×(-14.93) − 1×(-4.28) − 1×(-10.55) = -0.10 ± 0.04 eV

---

## Mixtures of solids and their lowest-energy products at 0 K

6 Tl2Te3 + 9 Mo -> 3 MoTe2 + 2 Tl5Te3 + 2 Mo3TlTe3
Formation energies (kJ/mol): Tl2Te3 −81.2; Mo 0.0; MoTe2 −98.8; Tl5Te3 −201.2; Mo3TlTe3 −209.1.
ΔE = 3×(−98.8) + 2×(−201.2) + 2×(−209.1) − 6×(−81.2) − 9×(0.0) ≈ −630 ± 140 kJ/mol

MoCl4 + ThCl4: no products of lower energy found

CdCl2 + Os: no products of lower energy found

US3 + 2 Ho -> 2 HoS + US
Formation energies (kJ/mol): US3 −549.1; Ho 0.0; HoS −438.5; US −343.1.
ΔE = 2×(−438.5) + 1×(−343.1) − 1×(−549.1) − 2×(0.0) ≈ −671 ± 50 kJ/mol

3 MoO2 + 2 Cs2O -> Mo + 2 Cs2MoO4
Formation energies (kJ/mol): MoO2 −588.0; Cs2O −339.2; Mo 0.0; Cs2MoO4 −1520.8.
ΔE = 1×(0.0) + 2×(−1520.8) − 3×(−588.0) − 2×(−339.2) ≈ −599 ± 30 kJ/mol

Ga2Se3 + GeSe2: no products of lower energy found

RuSe2 + 2 Eu -> Ru + 2 EuSe
Formation energies (kJ/mol): RuSe2 −163; Eu 0; Ru 0; EuSe −457.
ΔE = 1×(0) + 2×(−457) − 1×(−163) − 2×(0) = −751 ± 18 kJ/mol

SrTe + Pt: no products of lower energy found

SiBr4 + PBr3: no products of lower energy found

AuF3 + VF5: no products of lower energy found